## Crystal structure (computed, from a machine-learned potential, ±0.03 eV per atom)

### Ag3Zr2F14
Space group C2/m (No. 12), 38 atoms in the conventional cell
Cell: a = 9.314 Å, b = 6.684 Å, c = 9.089 Å, β = 91.35 °
Zr ×4 at 0.5912 0.5000 0.2174; neighbours 7 F at 1.94–2.13 Å
Ag ×4 at 0.8120 0.5000 0.6021; neighbours 6 F at 2.00–2.62 Å
Ag ×2 at 0.0000 0.5000 0.0000; neighbours 6 F at 2.07–2.39 Å
F ×8 at 0.0604 0.7033 0.1611; neighbours 1 Zr at 2.07 Å, 1 Ag at 2.07 Å
F ×4 at 0.7747 0.5000 0.1205; neighbours 1 Zr at 1.94 Å, 1 Ag at 2.39 Å
F ×4 at 0.6126 0.5000 0.7043; neighbours 1 Zr at 2.04 Å, 1 Ag at 2.10 Å
F ×2 at 0.0000 0.5000 0.5000; neighbours 2 Ag at 2.00 Å
F ×8 at 0.1728 0.8190 0.3869; neighbours 1 Zr at 2.09 Å, 2 Ag at 2.14–2.62 Å
F ×2 at 0.0000 0.0000 0.0000; neighbours 2 Zr at 2.13 Å
Volume 282.8 Å³ per formula unit, formation energy -49.59 eV per formula unit

* * *

## Crystal structures (±5 kJ/mol per atom)

Ba2MgPrNbO6
Space group R3m (No. 160), 33 atoms in the conventional cell
Cell: a = 5.854 Å, c = 18.410 Å
Ba ×3 at 0.0000 0.0000 0.2179
Ba ×3 at 0.6667 0.3333 0.1329
Pr ×3 at 0.0000 0.0000 0.0030
Mg ×3 at 0.3333 0.6667 0.2957
Nb ×3 at 0.3333 0.6667 0.1499
O ×9 at 0.4902 0.9804 0.2318
O ×9 at 0.1692 0.3385 0.0992
Volume 182.1 Å³ per formula unit, formation energy -2974 kJ/mol

---

Ba3Br2O2
Space group Pnma (No. 62), 28 atoms in the conventional cell
Cell: a = 13.457 Å, b = 6.303 Å, c = 10.708 Å
Ba ×4 at 0.5706 0.2500 0.0667
Ba ×4 at 0.2982 0.2500 0.1445
Ba ×4 at 0.9677 0.7500 0.2110
Br ×4 at 0.0520 0.2500 0.1060
Br ×4 at 0.7120 0.7500 0.1726
O ×8 at 0.4279 0.5017 0.1222
Volume 227.0 Å³ per formula unit, formation energy -1834 kJ/mol

---

Ca16MgAl14Si9O56
Space group P1 (No. 1), 96 atoms in the conventional cell
Cell: a = 6.568 Å, b = 7.410 Å, c = 26.124 Å, α = 93.21 °, β = 93.59 °, γ = 90.05 °
Ca: neighbours 5 to 7 O at 2.16–3.10 Å
Mg: neighbours 5 O at 1.90–2.55 Å
Al: neighbours 4 to 5 O at 1.71–2.24 Å
Si: neighbours 4 O at 1.58–1.68 Å
O: neighbours 0 to 2 Si at 1.58–1.68 Å, 0 to 2 Al at 1.71–2.24 Å, 1 to 3 Ca at 2.16–3.10 Å, 0 to 1 Mg at 1.90–2.55 Å
Volume 1266.8 Å³ per formula unit, formation energy -30641 kJ/mol

---

B5H9
Space group I4mm (No. 107), 28 atoms in the conventional cell
Cell: a = 7.059 Å, c = 5.150 Å
B ×2 at 0.0000 0.0000 0.7637
B ×8 at 0.5000 0.6789 0.4814
H ×2 at 0.0000 0.0000 0.5346
H ×8 at 0.5000 0.8448 0.4545
H ×8 at 0.1343 0.1343 0.1552
Volume 128.3 Å³ per formula unit, formation energy -33 kJ/mol

---

MgTbNi
Space group Cmcm (No. 63), 12 atoms in the conventional cell
Cell: a = 3.617 Å, b = 17.592 Å, c = 3.986 Å
Tb ×4 at 0.5000 0.9128 0.7500
Mg ×4 at 0.5000 0.7033 0.7500
Ni ×4 at 0.5000 0.5445 0.7500
Volume 63.4 Å³ per formula unit, formation energy -88 kJ/mol

---

KMg6Cr
Space group Cmmm (No. 65), 32 atoms in the conventional cell
Cell: a = 15.649 Å, b = 15.652 Å, c = 3.282 Å
K ×4 at 0.0000 0.2494 0.5000
Mg ×4 at 0.2500 0.2500 0.5000
Mg ×2 at 0.5000 0.0000 0.5000
Mg ×8 at 0.3542 0.3957 0.0000
Mg ×8 at 0.6454 0.1051 0.0000
Mg ×2 at 0.5000 0.5000 0.5000
Cr ×4 at 0.7492 0.0000 0.5000
Volume 201.0 Å³ per formula unit, formation energy 178 kJ/mol